Median bond lengths in relaxed crystals (calculated, machine-learned potential)

bond: Al(III)–N
neighbours: 4
average length, median (Å): 1.90
average length, middle 80% (Å): 1.89–1.93
crystals: 30
example: Ca3Al2N4

* * *

| bond | neighbours | average length, median (Å) | average length, middle 80% (Å) | crystals | example |
| --- | --- | --- | --- | --- | --- |
| Ga(III)–N | 3 | 1.90 | 1.87–1.92 | 5 | Sr3GaN3 |
| Ga(III)–N | 4 | 1.96 | 1.94–2.00 | 35 | Ba3Ga2N4 |

* * *

bond  neighbours  average length, median (Å)  average length, middle 80% (Å)  crystals  example
Hf–O  4           2.00                        1.96–2.15                       6         Li4HfO4
Hf–O  5           2.11                        1.99–2.17                       34        LiMg14HfO15
Hf–O  6           2.07                        2.04–2.12                       892       Na8Sc2Hf2Si5SO24
Hf–O  7           2.15                        2.09–2.18                       17        HfO2
Hf–O  8           2.19                        2.17–2.23                       20        K2HfO6

* * *

bond      neighbours  average length, median (Å)  average length, middle 80% (Å)  crystals  example
Hf(IV)–O  5           1.99                        1.96–2.02                       7         Y2HfO5
Hf(IV)–O  6           2.07                        2.05–2.10                       190       Na5Sc3HfP6O24
Hf(IV)–O  7           2.16                        2.13–2.18                       11        HfO2
Hf(IV)–O  8           2.21                        2.18–2.21                       4         HfO2